Relaxed crystal structure (computed, ±0.03 eV/atom)

### K2AuTiF6
Space group Fm-3m (No. 225), 40 atoms in the conventional cell
Cell: a = 9.126 Å
K ×8 at 0.2500 0.2500 0.2500; neighbours 12 F at 3.25 Å
Ti ×4 at 0.0000 0.0000 0.5000; neighbours 6 F at 1.86 Å
Au ×4 at 0.0000 0.0000 0.0000
F ×24 at 0.7038 0.0000 0.0000; neighbours 1 Ti at 1.86 Å, 4 K at 3.25 Å
Volume 190.0 Å³ per formula unit, formation energy -2.593 eV/atom
Same arrangement of atoms: Cs2AgTaF6

* * *

Relaxed crystal structures (±3 kJ/mol per atom)

K2AuVF6
Space group Fm-3m (No. 225), 40 atoms in the conventional cell
Cell: a = 8.646 Å
K ×8 at 0.7500 0.2500 0.2500; neighbours 12 F at 3.07 Å
V ×4 at 0.5000 0.0000 0.0000; neighbours 6 F at 1.93 Å
Au ×4 at 0.0000 0.0000 0.0000; neighbours 6 F at 2.40 Å
F ×24 at 0.5000 0.5000 0.7227; neighbours 1 V at 1.93 Å, 1 Au at 2.40 Å, 4 K at 3.07 Å
Volume 161.6 Å³ per formula unit, formation energy -2411 kJ/mol
Same arrangement of atoms: Cs2AgGaCl6, Sr2TbNbO6, Rb2TlGaF6, K2TlAlF6

LiAuF6
Space group R-3 (No. 148), 24 atoms in the conventional cell
Cell: a = 4.931 Å, c = 13.541 Å
Li ×3 at 0.0000 0.0000 0.5000; neighbours 6 F at 2.01 Å
Au ×3 at 0.6667 0.3333 0.3333; neighbours 6 F at 1.89 Å
F ×18 at 0.3177 0.3466 0.5856; neighbours 1 Au at 1.89 Å, 1 Li at 2.01 Å
Volume 95.0 Å³ per formula unit, formation energy -1131 kJ/mol
Same arrangement of atoms: PdPtF6, ZnSnF6, ZnSbF6, LiTaF6